Crystal structures (computed, ±0.05 eV per atom)

### BaCaSmNbO6
Space group C2/c (No. 15), 40 atoms in the conventional cell
Cell: a = 8.299 Å, b = 8.285 Å, c = 8.396 Å, β = 90.11 °
Ba ×4 at 0.0000 0.0142 0.7500; neighbours 10 O at 2.66–3.11 Å
Ca ×4 at 0.0000 0.5167 0.7500; neighbours 6 O at 2.38–2.98 Å
Sm ×4 at 0.7500 0.2500 0.5000; neighbours 6 O at 2.26–2.33 Å
Nb ×4 at 0.2500 0.2500 0.5000; neighbours 6 O at 1.96–2.02 Å
O ×8 at 0.7000 0.5184 0.4965; neighbours 1 Nb at 1.96 Å, 1 Sm at 2.26 Å, 2 Ba at 2.66–2.70 Å
O ×8 at 0.0198 0.6967 0.0572; neighbours 1 Nb at 2.02 Å, 1 Sm at 2.33 Å, 2 Ca at 2.40–2.98 Å, 1 Ba at 2.90 Å
O ×8 at 0.1930 0.7287 0.7681; neighbours 1 Nb at 2.01 Å, 1 Sm at 2.31 Å, 1 Ca at 2.38 Å, 2 Ba at 2.86–3.11 Å
Volume 144.3 Å³ per formula unit, formation energy -33.31 eV per formula unit

### CoV2P2O10
Space group P2_1/c (No. 14), 30 atoms in the conventional cell
Cell: a = 6.301 Å, b = 7.260 Å, c = 7.388 Å, β = 90.44 °
V ×4 at 0.7384 0.2798 0.3277; neighbours 6 O at 1.64–2.31 Å
Co ×2 at 0.0000 0.0000 0.5000; neighbours 6 O at 2.04–2.08 Å
P ×4 at 0.7501 0.8773 0.1246; neighbours 4 O at 1.51–1.55 Å
O ×4 at 0.0526 0.2506 0.3824; neighbours 1 P at 1.55 Å, 1 V at 2.03 Å, 1 Co at 2.04 Å
O ×4 at 0.4400 0.2492 0.8547; neighbours 1 P at 1.52 Å, 1 V at 1.90 Å
O ×4 at 0.2641 0.4910 0.5466; neighbours 1 P at 1.51 Å, 1 V at 1.91 Å
O ×4 at 0.7779 0.4952 0.7914; neighbours 1 P at 1.55 Å, 1 V at 2.03 Å, 1 Co at 2.07 Å
O ×4 at 0.7606 0.3420 0.1155; neighbours 2 V at 1.64–2.31 Å, 1 Co at 2.08 Å
Volume 169.0 Å³ per formula unit, formation energy -36.12 eV per formula unit

### YSi
Space group P-62m (No. 189), 6 atoms in the conventional cell
Cell: a = 6.888 Å, c = 4.078 Å
Y ×3 at 0.0000 0.4325 0.0000; neighbours 5 Si at 2.89–2.98 Å, 6 Y at 3.54–4.08 Å
Si ×1 at 0.0000 0.0000 0.0000; neighbours 3 Y at 2.98 Å
Si ×2 at 0.3333 0.6667 0.5000; neighbours 6 Y at 2.89 Å
Volume 55.8 Å³ per formula unit, formation energy -0.15 eV per formula unit

### Sb6O13
Space group Imm2 (No. 44), 38 atoms in the conventional cell
Cell: a = 7.180 Å, b = 7.205 Å, c = 10.341 Å
Sb ×4 at 0.0000 0.7473 0.0003; neighbours 6 O at 1.91–1.97 Å
Sb ×4 at 0.7501 0.5000 0.2542; neighbours 6 O at 1.92–2.01 Å
Sb ×4 at 0.2359 0.0000 0.2429; neighbours 4 O at 1.93–2.44 Å
O ×2 at 0.0000 0.0000 0.0731; neighbours 4 Sb at 1.97–2.44 Å
O ×2 at 0.5000 0.5000 0.1865; neighbours 2 Sb at 1.93 Å
O ×8 at 0.6959 0.2909 0.3735; neighbours 2 Sb at 1.95–1.99 Å
O ×2 at 0.5000 0.0000 0.4347; neighbours 2 Sb at 1.91 Å
O ×2 at 0.0000 0.5000 0.3203; neighbours 2 Sb at 1.92 Å
O ×8 at 0.8091 0.7119 0.1350; neighbours 3 Sb at 1.97–2.38 Å
O ×2 at 0.0000 0.0000 0.3316; neighbours 2 Sb at 1.93 Å
Volume 267.5 Å³ per formula unit, formation energy -28.38 eV per formula unit

* * *

Crystal structures (±5 kJ/mol per atom)

V3C4NO7
Space group P2_1/c (No. 14), 60 atoms in the conventional cell
Cell: a = 8.319 Å, b = 6.721 Å, c = 16.748 Å, β = 116.98 °
V ×4 at 0.5358 0.1575 0.2904; neighbours 5 O at 1.57–1.96 Å, 1 V at 2.84 Å
V ×4 at 0.1914 0.3921 0.2008; neighbours 5 O at 1.57–1.99 Å, 1 V at 2.84 Å
V ×4 at 0.1968 0.8920 0.2797; neighbours 4 O at 1.58–1.86 Å
C ×4 at 0.3558 0.1185 0.0538; neighbours 2 C at 1.48 Å, 1 N at 1.54 Å
C ×4 at 0.2882 0.3129 0.0105; neighbours 2 C at 1.46–1.48 Å, 1 N at 1.67 Å
C ×4 at 0.1424 0.2425 0.9267; neighbours 2 C at 1.46–1.47 Å, 1 N at 1.59 Å
C ×4 at 0.1674 0.0734 0.9871; neighbours 2 C at 1.47 Å, 1 N at 1.66 Å
N ×4 at 0.3261 0.1247 0.9559; neighbours 4 C at 1.54–1.67 Å
O ×4 at 0.6099 0.2054 0.3927; neighbours 1 V at 1.57 Å
O ×4 at 0.0689 0.3657 0.0972; neighbours 1 V at 1.57 Å
O ×4 at 0.3001 0.8622 0.3848; neighbours 1 V at 1.58 Å
O ×4 at 0.0273 0.4076 0.2507; neighbours 2 V at 1.70–1.90 Å
O ×4 at 0.5535 0.8876 0.2795; neighbours 3 V at 1.84–1.99 Å
O ×4 at 0.2774 0.1245 0.2521; neighbours 3 V at 1.84–1.98 Å
O ×4 at 0.7472 0.1758 0.2723; neighbours 3 V at 1.86–1.97 Å
Volume 208.6 Å³ per formula unit, formation energy -941 kJ/mol

ErNi2Sb2
Space group P4/nmm (No. 129), 10 atoms in the conventional cell, origin choice 2
Cell: a = 4.297 Å, c = 10.192 Å
Er ×2 at 0.2500 0.2500 0.2301; neighbours 8 Ni at 3.18–3.35 Å, 9 Sb at 3.21–3.67 Å, 4 Er at 4.30 Å
Ni ×2 at 0.2500 0.7500 0.0000; neighbours 4 Sb at 2.52 Å, 4 Ni at 3.04 Å, 4 Er at 3.18 Å
Ni ×2 at 0.2500 0.2500 0.6314; neighbours 5 Sb at 2.43–2.53 Å, 4 Er at 3.35 Å
Sb ×2 at 0.2500 0.7500 0.5000; neighbours 4 Ni at 2.53 Å, 4 Sb at 3.04 Å, 4 Er at 3.49 Å
Sb ×2 at 0.2500 0.2500 0.8701; neighbours 5 Ni at 2.43–2.52 Å, 5 Er at 3.21–3.67 Å
Volume 94.1 Å³ per formula unit, formation energy -308 kJ/mol
Same arrangement of atoms: YCu2Sn2, HoNi2Sb2, PrCu2Sn2, SrCu2Sb2

Mn2PO5
Space group P2_1/c (No. 14), 32 atoms in the conventional cell
Cell: a = 8.534 Å, b = 6.306 Å, c = 6.346 Å, β = 103.10 °
Mn ×4 at 0.8478 0.3809 0.5070; neighbours 7 O at 2.14–2.63 Å
Mn ×4 at 0.5102 0.3513 0.7212; neighbours 6 O at 1.87–2.49 Å
P ×4 at 0.7901 0.9099 0.5014; neighbours 4 O at 1.51–1.56 Å
O ×4 at 0.8974 0.7205 0.4924; neighbours 1 P at 1.51 Å, 2 Mn at 2.19–2.27 Å
O ×4 at 0.8626 0.0737 0.6717; neighbours 1 P at 1.52 Å, 2 Mn at 2.18 Å
O ×4 at 0.7441 0.4635 0.7851; neighbours 1 P at 1.56 Å, 3 Mn at 2.07–2.63 Å
O ×4 at 0.5942 0.1062 0.8727; neighbours 4 Mn at 1.87–2.49 Å
O ×4 at 0.6230 0.6693 0.0305; neighbours 1 P at 1.56 Å, 2 Mn at 2.08–2.15 Å
Volume 83.1 Å³ per formula unit, formation energy -1794 kJ/mol

Mg2Si
Space group P1 (No. 1), 12 atoms in the conventional cell
Cell: a = 5.876 Å, b = 6.677 Å, c = 6.928 Å, α = 106.59 °, β = 105.09 °, γ = 102.69 °
Mg ×1 at 0.6644 0.7422 0.0293; neighbours 3 Si at 2.73–2.78 Å, 8 Mg at 3.14–3.43 Å
Mg ×1 at 0.6682 0.3442 0.1851; neighbours 3 Si at 2.73–2.91 Å, 8 Mg at 3.06–3.44 Å
Mg ×1 at 0.1584 0.2138 0.2312; neighbours 3 Si at 2.64–2.68 Å, 8 Mg at 3.00–3.41 Å
Mg ×1 at 0.4686 0.2636 0.6732; neighbours 3 Si at 2.74–3.01 Å, 8 Mg at 3.01–3.48 Å
Mg ×1 at 0.5460 0.6800 0.5189; neighbours 4 Si at 2.75–3.03 Å, 5 Mg at 2.98–3.30 Å
Mg ×1 at 0.8659 0.0917 0.5160; neighbours 4 Si at 2.66–2.71 Å, 8 Mg at 2.98–3.34 Å
Mg ×1 at 0.1037 0.4912 0.9596; neighbours 4 Si at 2.77–3.04 Å, 7 Mg at 3.00–3.48 Å
Mg ×1 at 0.2022 0.9186 0.8325; neighbours 4 Si at 2.72–2.95 Å, 6 Mg at 3.01–3.32 Å
Si ×1 at 0.0581 0.7697 0.3711; neighbours 2 Si at 2.43–2.54 Å, 6 Mg at 2.71–3.04 Å
Si ×1 at 0.1033 0.4999 0.5621; neighbours 1 Si at 2.54 Å, 7 Mg at 2.66–3.00 Å
Si ×1 at 0.3886 0.9179 0.2515; neighbours 1 Si at 2.43 Å, 7 Mg at 2.64–3.01 Å
Si ×1 at 0.7729 0.0677 0.8695; neighbours 8 Mg at 2.65–2.95 Å
Volume 59.6 Å³ per formula unit, formation energy -1 kJ/mol

Na3AlNbSi2PO12
Space group Cc (No. 9), 80 atoms in the conventional cell
Cell: a = 15.094 Å, b = 8.780 Å, c = 8.838 Å, β = 125.81 °
Na ×4 at 0.7554 0.7544 0.4970; neighbours 6 O at 2.32–2.55 Å
Na ×4 at 0.6809 0.4255 0.6150; neighbours 8 O at 2.29–2.82 Å
Na ×4 at 0.3216 0.4418 0.8832; neighbours 8 O at 2.30–2.96 Å
Nb ×4 at 0.1061 0.2560 0.6486; neighbours 6 O at 1.90–2.10 Å
Al ×4 at 0.8957 0.7578 0.3546; neighbours 6 O at 1.80–2.07 Å
Si ×4 at 0.4945 0.5433 0.2453; neighbours 4 O at 1.59–1.66 Å
Si ×4 at 0.1446 0.6084 0.5385; neighbours 4 O at 1.58–1.66 Å
P ×4 at 0.3521 0.0943 0.9716; neighbours 4 O at 1.50–1.56 Å
O ×4 at 0.8373 0.6336 0.1213; neighbours 1 P at 1.51 Å, 1 Al at 2.02 Å, 1 Na at 2.39 Å
O ×4 at 0.9165 0.9372 0.2673; neighbours 1 Si at 1.60 Å, 1 Al at 1.86 Å, 2 Na at 2.44–2.81 Å
O ×4 at 0.0313 0.6814 0.4698; neighbours 1 Si at 1.58 Å, 1 Al at 1.80 Å, 1 Na at 2.82 Å
O ×4 at 0.1635 0.3647 0.8739; neighbours 1 Si at 1.66 Å, 1 Nb at 1.90 Å, 1 Na at 2.44 Å
O ×4 at 0.0764 0.0696 0.7274; neighbours 1 Si at 1.66 Å, 1 Nb at 1.93 Å, 2 Na at 2.63–2.81 Å
O ×4 at 0.9609 0.3333 0.5226; neighbours 1 P at 1.56 Å, 1 Nb at 1.91 Å, 1 Na at 2.96 Å
O ×4 at 0.7437 0.8148 0.2300; neighbours 1 Si at 1.61 Å, 1 Al at 1.94 Å, 3 Na at 2.29–2.43 Å
O ×4 at 0.9210 0.8529 0.5657; neighbours 1 Si at 1.59 Å, 1 Al at 1.87 Å, 2 Na at 2.30–2.36 Å
O ×4 at 0.8455 0.5737 0.4330; neighbours 1 P at 1.50 Å, 1 Al at 2.07 Å, 2 Na at 2.36–2.43 Å
O ×4 at 0.2666 0.1769 0.7837; neighbours 1 P at 1.56 Å, 1 Nb at 2.10 Å, 3 Na at 2.45–2.55 Å
O ×4 at 0.5817 0.6405 0.4344; neighbours 1 Si at 1.64 Å, 1 Nb at 1.98 Å, 2 Na at 2.36–2.55 Å
O ×4 at 0.1546 0.4226 0.5670; neighbours 1 Si at 1.64 Å, 1 Nb at 1.95 Å, 2 Na at 2.44 Å
Volume 237.5 Å³ per formula unit, formation energy -5486 kJ/mol

CeRh3C
Space group Pm-3m (No. 221), 5 atoms in the conventional cell
Cell: a = 4.187 Å
Ce ×1 at 0.5000 0.5000 0.5000; neighbours 12 Rh at 2.96 Å, 6 Ce at 4.19 Å
Rh ×3 at 0.5000 0.0000 0.0000; neighbours 2 C at 2.09 Å, 4 Ce at 2.96 Å, 8 Rh at 2.96 Å
C ×1 at 0.0000 0.0000 0.0000; neighbours 6 Rh at 2.09 Å
Volume 73.4 Å³ per formula unit, formation energy -200 kJ/mol
Same arrangement of atoms: TaRu3C